Crystal structures (calculated, from a machine-learned potential, ±5 kJ/mol per atom)

LiNi2P3O11
Space group C2 (No. 5), 68 atoms in the conventional cell
Cell: a = 11.454 Å, b = 8.218 Å, c = 8.378 Å, β = 112.30 °
Li ×4 at 0.3170 0.3549 0.6886; neighbours 3 O at 2.01–2.04 Å
Ni ×4 at 0.8765 0.2383 0.7116; neighbours 6 O at 1.84–2.09 Å
Ni ×4 at 0.8726 0.7507 0.2067; neighbours 6 O at 1.83–2.12 Å
P ×4 at 0.1143 0.5627 0.4660; neighbours 4 O at 1.51–1.58 Å
P ×2 at 0.0000 0.9468 0.0000; neighbours 4 O at 1.51–1.55 Å
P ×4 at 0.1087 0.4313 0.9594; neighbours 4 O at 1.50–1.58 Å
P ×2 at 0.0000 0.0341 0.5000; neighbours 4 O at 1.51–1.56 Å
O ×4 at 0.8153 0.3370 0.8746; neighbours 1 P at 1.54 Å, 2 Ni at 1.93–2.12 Å
O ×4 at 0.8951 0.1407 0.5246; neighbours 1 P at 1.56 Å, 1 Ni at 1.84 Å
O ×2 at 0.0000 0.5188 0.0000; neighbours 2 P at 1.58 Å
O ×4 at 0.8095 0.6551 0.3672; neighbours 1 P at 1.54 Å, 2 Ni at 1.92–2.09 Å
O ×4 at 0.1889 0.5660 0.9310; neighbours 1 P at 1.51 Å, 1 Ni at 1.87 Å
O ×4 at 0.5744 0.4413 0.6617; neighbours 1 P at 1.51 Å, 1 Ni at 1.88 Å
O ×4 at 0.1051 0.8396 0.9799; neighbours 1 P at 1.55 Å, 1 Ni at 1.83 Å
O ×4 at 0.5760 0.5363 0.1649; neighbours 1 P at 1.51 Å, 1 Ni at 1.92 Å, 1 Li at 2.02 Å
O ×4 at 0.8076 0.4202 0.5496; neighbours 1 P at 1.51 Å, 1 Ni at 1.97 Å, 1 Li at 2.04 Å
O ×4 at 0.0488 0.3222 0.8059; neighbours 1 P at 1.50 Å, 1 Ni at 1.95 Å
O ×2 at 0.0000 0.4853 0.5000; neighbours 2 P at 1.58 Å
O ×4 at 0.0638 0.6772 0.3147; neighbours 1 P at 1.51 Å, 1 Li at 2.01 Å, 1 Ni at 2.12 Å
Volume 182.4 Å³ per formula unit, formation energy -3272 kJ/mol

Li3TiV3O8
Space group R-3m (No. 166), 45 atoms in the conventional cell
Cell: a = 5.849 Å, c = 14.498 Å
Li ×9 at 0.5000 0.0000 0.5000; neighbours 6 O at 2.14 Å
Ti ×3 at 0.3333 0.6667 0.6667; neighbours 6 O at 1.95 Å
V ×9 at 0.3333 0.1667 0.6667; neighbours 6 O at 2.02 Å
O ×6 at 0.3333 0.6667 0.4094; neighbours 3 V at 2.02 Å, 3 Li at 2.14 Å
O ×18 at 0.8275 0.6550 0.4067; neighbours 1 Ti at 1.95 Å, 2 V at 2.02 Å, 2 Li at 2.14 Å
Volume 143.2 Å³ per formula unit, formation energy -3824 kJ/mol
Same arrangement of atoms: Li3Co3FeO8, Li3MnCr3O8, Mg3Ni3MnO8, Li3CoFe3O8

P
Space group P2/c (No. 13), 84 atoms in the conventional cell
Cell: a = 9.190 Å, b = 9.108 Å, c = 22.358 Å, β = 106.19 °
P ×4 at 0.4591 0.6106 0.9288; neighbours 3 P at 2.19–2.21 Å
P ×4 at 0.2497 0.5946 0.9567; neighbours 3 P at 2.19–2.27 Å
P ×4 at 0.1992 0.1999 0.3182; neighbours 3 P at 2.20 Å
P ×4 at 0.4995 0.8432 0.5436; neighbours 3 P at 2.21–2.26 Å
P ×4 at 0.0069 0.3522 0.5327; neighbours 3 P at 2.19–2.28 Å
P ×4 at 0.7113 0.8627 0.9275; neighbours 3 P at 2.19–2.21 Å
P ×4 at 0.4237 0.2205 0.6160; neighbours 3 P at 2.19–2.27 Å
P ×4 at 0.7050 0.6791 0.3254; neighbours 3 P at 2.19–2.24 Å
P ×4 at 0.6454 0.6119 0.6720; neighbours 3 P at 2.19 Å
P ×4 at 0.3608 0.9005 0.6734; neighbours 3 P at 2.19–2.21 Å
P ×4 at 0.8035 0.3625 0.5660; neighbours 3 P at 2.20–2.24 Å
P ×4 at 0.6747 0.0314 0.1165; neighbours 3 P at 2.20–2.26 Å
P ×4 at 0.4488 0.0539 0.8194; neighbours 3 P at 2.19–2.21 Å
P ×4 at 0.9348 0.5508 0.8269; neighbours 3 P at 2.19–2.23 Å
P ×4 at 0.4453 0.6781 0.7003; neighbours 3 P at 2.17–2.19 Å
P ×4 at 0.9648 0.1265 0.9316; neighbours 3 P at 2.19–2.23 Å
P ×4 at 0.1834 0.4845 0.6041; neighbours 3 P at 2.20–2.28 Å
P ×4 at 0.0755 0.2778 0.3834; neighbours 3 P at 2.19–2.27 Å
P ×4 at 0.9177 0.3536 0.6684; neighbours 3 P at 2.23–2.30 Å
P ×4 at 0.9039 0.1748 0.8297; neighbours 3 P at 2.23–2.30 Å
P ×4 at 0.7524 0.9079 0.4563; neighbours 3 P at 2.19–2.27 Å
Volume 21.4 Å³ per formula unit, formation energy 1 kJ/mol

MnH2P2O7
Space group C2/c (No. 15), 48 atoms in the conventional cell
Cell: a = 7.049 Å, b = 7.896 Å, c = 9.348 Å, β = 101.21 °
Mn ×4 at 0.5000 0.5000 0.0000; neighbours 6 O at 2.07–2.29 Å
P ×8 at 0.3315 0.1220 0.8137; neighbours 4 O at 1.48–1.60 Å
H ×8 at 0.3011 0.7915 0.8589; neighbours 1 O at 1.00 Å
O ×4 at 0.5000 0.0304 0.7500; neighbours 2 P at 1.60 Å
O ×8 at 0.4072 0.2751 0.8963; neighbours 1 P at 1.48 Å, 1 Mn at 2.07 Å
O ×8 at 0.2446 0.9846 0.8905; neighbours 1 P at 1.50 Å, 1 Mn at 2.17 Å
O ×8 at 0.8214 0.1727 0.8273; neighbours 1 H at 1.00 Å, 1 P at 1.58 Å, 1 Mn at 2.29 Å
Volume 127.6 Å³ per formula unit, formation energy -2506 kJ/mol

Eu4Zn51
Space group R-3 (No. 148), 165 atoms in the conventional cell
Cell: a = 8.588 Å, c = 42.037 Å
Eu ×6 at 0.6667 0.3333 0.9586; neighbours 24 Zn at 3.47–3.57 Å
Eu ×6 at 0.3333 0.6667 0.7913; neighbours 24 Zn at 3.52–3.56 Å
Zn ×18 at 0.8069 0.8427 0.0483; neighbours 9 Zn at 2.56–2.78 Å, 2 Eu at 3.55–3.57 Å
Zn ×18 at 0.4659 0.1744 0.8835; neighbours 10 Zn at 2.53–2.94 Å, 2 Eu at 3.52 Å
Zn ×18 at 0.9599 0.6909 0.0100; neighbours 9 Zn at 2.55–2.78 Å, 2 Eu at 3.56 Å
Zn ×18 at 0.6264 0.0121 0.8432; neighbours 10 Zn at 2.54–2.94 Å, 2 Eu at 3.53 Å
Zn ×18 at 0.1301 0.6221 0.9679; neighbours 10 Zn at 2.55–2.97 Å, 2 Eu at 3.47–3.50 Å
Zn ×18 at 0.8006 0.9601 0.7994; neighbours 10 Zn at 2.54–2.93 Å, 2 Eu at 3.53–3.56 Å
Zn ×18 at 0.7065 0.0513 0.0729; neighbours 10 Zn at 2.54–2.97 Å, 2 Eu at 3.51 Å
Zn ×18 at 0.3721 0.3851 0.9075; neighbours 10 Zn at 2.53–2.93 Å, 2 Eu at 3.51 Å
Zn ×3 at 0.6667 0.3333 0.8333; neighbours 12 Zn at 2.63 Å
Zn ×6 at 0.6667 0.3333 0.0822; neighbours 12 Zn at 2.64 Å
Volume 895.0 Å³ per formula unit, formation energy -949 kJ/mol

LiNiP2O7
Space group P2_1 (No. 4), 22 atoms in the conventional cell
Cell: a = 4.618 Å, b = 7.885 Å, c = 6.940 Å, β = 109.14 °
Li ×2 at 0.8246 0.8681 0.3128; neighbours 4 O at 1.93–2.01 Å
Ni ×2 at 0.2158 0.9968 0.7246; neighbours 6 O at 1.85–2.10 Å
P ×2 at 0.4019 0.6773 0.5084; neighbours 4 O at 1.50–1.60 Å
P ×2 at 0.2042 0.2854 0.0955; neighbours 4 O at 1.50–1.60 Å
O ×2 at 0.4023 0.1497 0.2572; neighbours 2 P at 1.60 Å
O ×2 at 0.3774 0.1766 0.6135; neighbours 1 P at 1.52 Å, 1 Ni at 1.88 Å, 1 Li at 1.93 Å
O ×2 at 0.8154 0.0268 0.5325; neighbours 1 P at 1.52 Å, 1 Ni at 1.91 Å, 1 Li at 1.98 Å
O ×2 at 0.1269 0.1997 0.8925; neighbours 1 P at 1.50 Å, 1 Li at 2.01 Å, 1 Ni at 2.10 Å
O ×2 at 0.7516 0.3472 0.5103; neighbours 1 P at 1.50 Å, 1 Li at 1.95 Å, 1 Ni at 2.06 Å
O ×2 at 0.6109 0.9475 0.8966; neighbours 1 P at 1.53 Å, 1 Ni at 1.86 Å
O ×2 at 0.0860 0.8197 0.8514; neighbours 1 P at 1.53 Å, 1 Ni at 1.85 Å
Volume 119.4 Å³ per formula unit, formation energy -2297 kJ/mol

MgSiO3
Space group Pbca (No. 61), 80 atoms in the conventional cell
Cell: a = 5.149 Å, b = 17.850 Å, c = 9.240 Å
Mg ×8 at 0.9526 0.1452 0.4870; neighbours 5 O at 1.88–2.31 Å
Mg ×8 at 0.8813 0.1123 0.1719; neighbours 5 O at 1.95–2.11 Å
Si ×8 at 0.9840 0.7758 0.2352; neighbours 5 O at 1.68–1.79 Å, 2 Si at 2.59 Å
Si ×8 at 0.2402 0.5264 0.6539; neighbours 4 O at 1.60–1.63 Å
O ×8 at 0.2656 0.9352 0.6446; neighbours 1 Si at 1.63 Å, 3 Mg at 2.02–2.19 Å
O ×8 at 0.9758 0.5516 0.7380; neighbours 2 Si at 1.63 Å
O ×8 at 0.0591 0.1838 0.2963; neighbours 1 Si at 1.68 Å, 3 Mg at 1.95–2.11 Å
O ×8 at 0.2529 0.7127 0.6234; neighbours 2 Si at 1.74–1.78 Å, 1 Mg at 2.31 Å
O ×8 at 0.7750 0.1939 0.6377; neighbours 2 Si at 1.70–1.79 Å, 1 Mg at 1.88 Å
O ×8 at 0.7253 0.4326 0.4987; neighbours 1 Si at 1.60 Å, 2 Mg at 1.96–1.98 Å
Volume 53.1 Å³ per formula unit, formation energy -1461 kJ/mol

Al4Fe13Si2Sb2O28
Space group C2/m (No. 12), 98 atoms in the conventional cell
Cell: a = 5.444 Å, b = 22.612 Å, c = 8.900 Å, β = 100.28 °
Al ×8 at 0.2690 0.7853 0.8213; neighbours 4 O at 1.74–1.79 Å
Fe ×8 at 0.2770 0.6451 0.8554; neighbours 5 O at 2.03–2.15 Å
Fe ×8 at 0.7284 0.9296 0.1477; neighbours 5 O at 1.94–2.37 Å
Fe ×4 at 0.5000 0.7870 0.5000; neighbours 6 O at 2.13–2.21 Å
Fe ×2 at 0.5000 0.5000 0.5000; neighbours 6 O at 2.13–2.21 Å
Fe ×4 at 0.5000 0.9273 0.5000; neighbours 6 O at 2.09–2.22 Å
Si ×4 at 0.2349 0.0000 0.1917; neighbours 4 O at 1.62–1.64 Å
Sb ×4 at 0.0000 0.8589 0.5000; neighbours 6 O at 1.97–2.03 Å
O ×8 at 0.8311 0.8496 0.0998; neighbours 1 Al at 1.74 Å, 3 Fe at 1.96–2.15 Å
O ×8 at 0.4050 0.7764 0.1409; neighbours 2 Al at 1.75 Å, 1 Fe at 2.03 Å
O ×4 at 0.4329 0.5000 0.1484; neighbours 1 Si at 1.62 Å, 2 Fe at 1.94 Å
O ×4 at 0.8032 0.5000 0.3779; neighbours 1 Si at 1.63 Å, 3 Fe at 2.13–2.15 Å
O ×8 at 0.3112 0.7087 0.3826; neighbours 1 Al at 1.79 Å, 1 Sb at 2.03 Å, 2 Fe at 2.15–2.21 Å
O ×8 at 0.1980 0.9224 0.6157; neighbours 1 Sb at 1.97 Å, 3 Fe at 2.08–2.21 Å
O ×8 at 0.3444 0.9406 0.1214; neighbours 1 Si at 1.64 Å, 3 Fe at 2.07–2.37 Å
O ×8 at 0.2718 0.8546 0.3797; neighbours 1 Sb at 1.98 Å, 3 Fe at 2.06–2.22 Å
Volume 539.1 Å³ per formula unit, formation energy -9992 kJ/mol

* * *

Crystal structure (±0.03 eV per atom)

Cs2HfO3
Space group P2_1/c (No. 14), 72 atoms in the conventional cell
Cell: a = 7.117 Å, b = 14.581 Å, c = 18.174 Å, β = 106.42 °
Cs ×4; neighbours 7 O at 2.86–3.92 Å
Cs ×4; neighbours 7 O at 2.99–4.06 Å
Cs ×4; neighbours 6 O at 2.87–3.83 Å
Cs ×4; neighbours 6 O at 3.00–3.25 Å
Cs ×4; neighbours 7 O at 2.94–3.93 Å
Cs ×4; neighbours 6 O at 2.91–3.94 Å
Hf ×4; neighbours 4 O at 1.90–2.01 Å
Hf ×4; neighbours 4 O at 1.90–2.02 Å
Hf ×4; neighbours 4 O at 1.91–2.01 Å
O ×4; neighbours 1 Hf at 1.91 Å, 5 Cs at 3.05–3.17 Å
O ×4; neighbours 2 Hf at 2.01 Å, 4 Cs at 3.16–3.92 Å
O ×4; neighbours 2 Hf at 2.01 Å, 3 Cs at 3.06–3.93 Å
O ×4; neighbours 1 Hf at 1.91 Å, 5 Cs at 3.00–3.34 Å
O ×4; neighbours 1 Hf at 1.91 Å, 6 Cs at 3.02–3.96 Å
O ×4; neighbours 1 Hf at 1.91 Å, 5 Cs at 2.99–3.25 Å
O ×4; neighbours 1 Hf at 1.90 Å, 4 Cs at 2.87–4.06 Å
O ×4; neighbours 2 Hf at 2.01 Å, 2 Cs at 2.94–3.26 Å
O ×4; neighbours 1 Hf at 1.90 Å, 5 Cs at 2.86–3.94 Å
Volume 150.8 Å³ per formula unit, formation energy -15.86 eV per formula unit